Relaxed crystal structure (calculated, ±0.05 eV/atom)

Cr3NiB6
Space group Amm2 (No. 38), 20 atoms in the conventional cell
Cell: a = 2.951 Å, b = 3.005 Å, c = 17.764 Å
Cr ×2 at 0.5000 0.5000 0.7041; neighbours 7 B at 2.11–2.17 Å, 4 Ni at 2.67 Å, 6 Cr at 2.78–3.01 Å
Cr ×2 at 0.0000 0.5000 0.5717; neighbours 12 B at 2.27–2.37 Å, 8 Cr at 2.78–3.01 Å
Cr ×2 at 0.5000 0.0000 0.9279; neighbours 12 B at 2.27–2.35 Å, 2 Ni at 2.76 Å, 6 Cr at 2.95–3.01 Å
Ni ×2 at 0.0000 0.0000 0.7969; neighbours 7 B at 2.09–2.17 Å, 6 Cr at 2.67–2.76 Å, 4 Ni at 2.95–3.01 Å
B ×2 at 0.0000 0.5000 0.9754; neighbours 3 B at 1.71 Å, 6 Cr at 2.27 Å
B ×2 at 0.5000 0.0000 0.5239; neighbours 3 B at 1.71–1.72 Å, 6 Cr at 2.27 Å
B ×2 at 0.0000 0.0000 0.6747; neighbours 2 B at 1.76 Å, 6 Cr at 2.17–2.37 Å, 1 Ni at 2.17 Å
B ×2 at 0.5000 0.5000 0.8259; neighbours 2 B at 1.75 Å, 3 Cr at 2.16–2.35 Å, 4 Ni at 2.17 Å
B ×2 at 0.0000 0.5000 0.8786; neighbours 3 B at 1.72–1.75 Å, 2 Ni at 2.09 Å, 4 Cr at 2.28 Å
B ×2 at 0.5000 0.0000 0.6209; neighbours 3 B at 1.72–1.76 Å, 6 Cr at 2.11–2.28 Å
Volume 78.8 Å³ per formula unit, formation energy -0.335 eV/atom